Coordination of Pt by O alone, 352 crystal sites (computed)

neighbours  share
2           3%
4           33%
5           2%
6           60%
other       1%

* * *

Coordination of Pt by S alone, 41 crystal sites

- 3: share 2%
- 4: share 73%
- 6: share 24%

* * *

Coordination of Rb by Br alone, 320 crystal sites

neighbours,share
12,47%
8,18%
9,15%
6,11%
10,5%
7,2%
other,1%